Relaxed crystal structure (computed, from a machine-learned potential, ±0.05 eV/atom)

### ZrCo6Ga6
Space group Immm (No. 71), 26 atoms in the conventional cell
Cell: a = 5.015 Å, b = 7.981 Å, c = 8.573 Å
Zr ×2; neighbours 8 Co at 2.78–3.16 Å, 12 Ga at 2.97–3.19 Å
Ga ×8; neighbours 6 Co at 2.37–2.60 Å, 4 Ga at 2.51 Å, 2 Zr at 3.19 Å
Ga ×4; neighbours 6 Co at 2.50–2.77 Å, 4 Ga at 2.52 Å, 2 Zr at 2.97 Å
Co ×4; neighbours 7 Co at 2.41–3.03 Å, 6 Ga at 2.54–2.68 Å, 1 Zr at 3.08 Å
Co ×4; neighbours 7 Co at 2.43–3.03 Å, 6 Ga at 2.60–2.77 Å, 1 Zr at 2.78 Å
Co ×4; neighbours 6 Ga at 2.37–2.50 Å, 4 Co at 2.65–2.76 Å, 2 Zr at 3.16 Å
Volume 171.6 Å³ per formula unit, formation energy -0.143 eV/atom